## Mixtures of solids and their lowest-energy products at 0 K (computed, machine-learned potential)

CdO + Au: no products of lower energy found

TlI + LaI3: no products of lower energy found

---

EuCl2 + PmCl3: no products of lower energy found
BeF2 + AlF3: no products of lower energy found
25 EuO + 11 ZnO -> 12 Eu2O3 + EuZn11   -1450 ± 60 kJ/mol
PbO + Be -> Pb + BeO   -393 ± 6 kJ/mol

---

BaCl2 + ScCl3: no products of lower energy found
EuN + Zr → Eu + ZrN   −127 ± 20 kJ/mol
TcS2 + HgS: no products of lower energy found
HfCl4 + Au: no products of lower energy found
PbI2 + Be → Pb + BeI2   −35 ± 8 kJ/mol
XeF2 + 2 K → Xe + 2 KF   −985 ± 10 kJ/mol
PaBr5 + GaBr3: no products of lower energy found
Lu2S3 + Li2S: no products of lower energy found

---

HBr + LaBr3: no products of lower energy found
Dy2Te3 + Ga2Te3: no products of lower energy found
3 CO2 + 4 Sm -> 3 C + 2 Sm2O3   -24.40 ± 0.3 eV

---

2 RbI + PrI3 → Rb2PrI5
Formation energies (kcal/mol): RbI -80; PrI3 -142; Rb2PrI5 -319.
ΔE = 1×(-319) − 2×(-80) − 1×(-142) = -17 ± 1.3 kcal/mol

4 As2S3 + 5 Sm2S3 → 8 AsS + Sm10S19
Formation energies (kcal/mol): As2S3 -21.1; Sm2S3 -275.4; AsS -8.0; Sm10S19 -1406.3.
ΔE = 8×(-8.0) + 1×(-1406.3) − 4×(-21.1) − 5×(-275.4) ≈ -9 ± 20 kcal/mol

Nd2Te3 + Cu: no products of lower energy found

---

BeF2 + TbF3: no products of lower energy found

SrF2 + CuF2 = SrCuF4
Formation energies (kcal/mol): SrF2 −294; CuF2 −129; SrCuF4 −425.
ΔE = 1×(−425) − 1×(−294) − 1×(−129) = −2 ± 1 kcal/mol

4 EuS + 2 PbS2 = Eu3S4 + EuS2 + 2 PbS
Formation energies (kcal/mol): EuS −114.3; PbS2 −21.2; Eu3S4 −350.6; EuS2 −118.8; PbS −22.8.
ΔE = 1×(−350.6) + 1×(−118.8) + 2×(−22.8) − 4×(−114.3) − 2×(−21.2) ≈ −15 ± 7 kcal/mol

Zn3N2 + 2 Lu = 3 Zn + 2 LuN
Formation energies (kcal/mol): Zn3N2 −5.5; Lu 0.0; Zn 0.0; LuN −92.4.
ΔE = 3×(0.0) + 2×(−92.4) − 1×(−5.5) − 2×(0.0) ≈ −179 ± 14 kcal/mol

LuF3 + Zr: no products of lower energy found

2 HgO + Ru = 2 Hg + RuO2
Formation energies (kcal/mol): HgO −21.4; Ru 0.0; Hg 0.0; RuO2 −74.2.
ΔE = 2×(0.0) + 1×(−74.2) − 2×(−21.4) − 1×(0.0) ≈ −31 ± 2 kcal/mol

Al2O3 + Rh: no products of lower energy found

HCl + BaCl2: no products of lower energy found

3 US3 + 4 Ga = 4 GaS + U3S5
Formation energies (kcal/mol): US3 −131; Ga 0; GaS −37; U3S5 −354.
ΔE = 4×(−37) + 1×(−354) − 3×(−131) − 4×(0) = −109 ± 30 kcal/mol

CaCl2 + Nd: no products of lower energy found